# Crystal structures (computed, machine-learned potential, ±0.05 eV per atom)

Sr2NiReO6
Space group I4/m (No. 87), 20 atoms in the conventional cell
Cell: a = 5.497 Å, c = 7.931 Å
Sr ×4 at 0.0000 0.5000 0.2500
Re ×2 at 0.5000 0.5000 0.0000
Ni ×2 at 0.0000 0.0000 0.0000
O ×8 at 0.2205 0.2958 0.0000
O ×4 at 0.5000 0.5000 0.2420
Volume 119.8 Å³ per formula unit, formation energy -23.23 eV per formula unit

SrO4
Space group C2/m (No. 12), 10 atoms in the conventional cell
Cell: a = 8.508 Å, b = 3.937 Å, c = 4.111 Å, β = 109.54 °
Sr ×2 at 0.5000 0.0000 0.5000
O ×4 at 0.3733 0.5000 0.0957
O ×4 at 0.6412 0.5000 0.2367
Volume 64.9 Å³ per formula unit, formation energy -5.91 eV per formula unit

Na7Al2Sb5
Space group P2_1/m (No. 11), 28 atoms in the conventional cell
Cell: a = 7.658 Å, b = 13.474 Å, c = 8.112 Å, β = 118.06 °
Na ×2 at 0.9009 0.2500 0.0945
Na ×4 at 0.8895 0.9251 0.0836
Na ×4 at 0.1899 0.9227 0.6167
Na ×2 at 0.4390 0.2500 0.2398
Na ×2 at 0.7712 0.7500 0.3564
Al ×4 at 0.5872 0.0891 0.6619
Sb ×4 at 0.5291 0.1027 0.9646
Sb ×4 at 0.7762 0.9209 0.6506
Sb ×2 at 0.8034 0.2500 0.6614
Volume 369.3 Å³ per formula unit, formation energy -6.91 eV per formula unit

Na15ZnNb11Si18O72
Space group P1 (No. 1), 117 atoms in the conventional cell
Cell: a = 8.886 Å, b = 8.896 Å, c = 21.974 Å, α = 90.36 °, β = 90.06 °, γ = 119.93 °
Na: neighbours 6 to 8 O at 2.26–3.03 Å
Nb: neighbours 6 O at 1.86–2.07 Å
Zn: neighbours 6 O at 2.02–2.28 Å
Si: neighbours 4 O at 1.57–1.66 Å
O: neighbours 1 Si at 1.57–1.66 Å, 0 to 1 Nb at 1.86–2.07 Å, 0 to 3 Na at 2.26–3.03 Å, 0 to 1 Zn at 2.02–2.28 Å
Volume 1505.5 Å³ per formula unit, formation energy -333.74 eV per formula unit

TlCaCl3
Space group Cmcm (No. 63), 20 atoms in the conventional cell
Cell: a = 4.035 Å, b = 13.418 Å, c = 10.222 Å
Ca ×4 at 0.5000 0.5000 0.5000
Tl ×4 at 0.0000 0.2580 0.7500
Cl ×8 at 0.0000 0.3668 0.4531
Cl ×4 at 0.5000 0.4356 0.7500
Volume 138.4 Å³ per formula unit, formation energy -10.53 eV per formula unit

LiFeN
Space group P-6m2 (No. 187), 3 atoms in the conventional cell
Cell: a = 3.328 Å, c = 4.009 Å
Li ×1 at 0.6667 0.3333 0.0000
Fe ×1 at 0.0000 0.0000 0.5000
N ×1 at 0.6667 0.3333 0.5000
Volume 38.5 Å³ per formula unit, formation energy -0.43 eV per formula unit

# Crystal structure (±0.03 eV/atom)

### Li4Fe4Ti4VO18
Space group Pbam (No. 55), 62 atoms in the conventional cell
Cell: a = 9.140 Å, b = 24.546 Å, c = 2.902 Å
Li ×4 at 0.1996 0.9904 0.5000; neighbours 5 O at 2.04–2.15 Å
Li ×4 at 0.1730 0.1861 0.5000; neighbours 4 O at 2.12–2.23 Å
Ti ×4 at 0.9866 0.0977 0.5000; neighbours 6 O at 1.88–2.05 Å
Ti ×4 at 0.1838 0.8119 0.0000; neighbours 6 O at 1.90–2.07 Å
V ×2 at 0.0000 0.5000 0.5000; neighbours 6 O at 1.86–1.97 Å
Fe ×4 at 0.9734 0.3061 0.5000; neighbours 5 O at 1.91–1.99 Å
Fe ×4 at 0.1651 0.5849 0.0000; neighbours 6 O at 1.95–2.08 Å
O ×4 at 0.9813 0.4244 0.5000; neighbours 1 V at 1.86 Å, 2 Fe at 1.99 Å
O ×4 at 0.0736 0.9461 0.0000; neighbours 2 Ti at 1.89 Å, 2 Li at 2.15 Å
O ×4 at 0.0250 0.1551 0.0000; neighbours 3 Ti at 2.05–2.07 Å, 2 Li at 2.12 Å
O ×4 at 0.1517 0.6640 0.0000; neighbours 3 Fe at 1.95–1.99 Å, 2 Li at 2.23 Å
O ×4 at 0.1307 0.7615 0.5000; neighbours 1 Fe at 1.91 Å, 2 Ti at 1.97 Å
O ×4 at 0.1462 0.5005 0.0000; neighbours 2 V at 1.97 Å, 2 Li at 2.04 Å, 1 Fe at 2.08 Å
O ×4 at 0.1146 0.2927 0.0000; neighbours 1 Ti at 1.90 Å, 2 Fe at 1.97 Å
O ×4 at 0.2063 0.8618 0.5000; neighbours 3 Ti at 1.91–2.02 Å
O ×4 at 0.1855 0.0779 0.5000; neighbours 1 Ti at 1.88 Å, 2 Fe at 2.00 Å, 1 Li at 2.15 Å
Volume 325.5 Å³ per formula unit, formation energy -2.460 eV/atom